Relaxed crystal structures (computed, from a machine-learned potential, ±3 kJ/mol per atom)

### FeP2TeO8
Space group P-1 (No. 2), 24 atoms in the conventional cell
Cell: a = 4.899 Å, b = 7.008 Å, c = 9.698 Å, α = 88.58 °, β = 82.91 °, γ = 89.19 °
Fe ×2 at 0.0742 0.1844 0.2706; neighbours 4 O at 1.93–2.05 Å
Te ×2 at 0.5982 0.7156 0.1976; neighbours 4 O at 1.93–2.09 Å, 1 P at 2.87 Å
P ×2 at 0.6390 0.2794 0.0856; neighbours 4 O at 1.50–1.59 Å
P ×2 at 0.1199 0.7507 0.3984; neighbours 4 O at 1.49–1.60 Å, 1 Te at 2.87 Å
O ×2 at 0.2816 0.6935 0.0735; neighbours 1 P at 1.55 Å, 1 Te at 2.09 Å
O ×2 at 0.3297 0.2672 0.1095; neighbours 1 P at 1.51 Å, 1 Fe at 1.96 Å
O ×2 at 0.8324 0.7051 0.3633; neighbours 1 P at 1.53 Å, 1 Te at 2.09 Å
O ×2 at 0.8773 0.2503 0.4479; neighbours 1 P at 1.49 Å, 1 Fe at 1.93 Å
O ×2 at 0.7886 0.1158 0.1467; neighbours 1 P at 1.50 Å, 1 Fe at 2.02 Å
O ×2 at 0.7445 0.4637 0.1545; neighbours 1 P at 1.59 Å, 1 Te at 1.93 Å
O ×2 at 0.2490 0.9276 0.3207; neighbours 1 P at 1.54 Å, 1 Fe at 2.05 Å
O ×2 at 0.3316 0.5917 0.3323; neighbours 1 P at 1.60 Å, 1 Te at 1.93 Å
Volume 165.2 Å³ per formula unit, formation energy -2286 kJ/mol

### Fe5P6TeO24
Space group R3 (No. 146), 108 atoms in the conventional cell
Cell: a = 8.630 Å, c = 19.861 Å
Fe ×3 at 0.0000 0.0000 0.9996; neighbours 6 O at 2.06–2.17 Å
Fe ×3 at 0.0000 0.0000 0.3496; neighbours 6 O at 1.92–2.06 Å
Fe ×3 at 0.0000 0.0000 0.4995; neighbours 6 O at 2.05–2.08 Å
Fe ×3 at 0.0000 0.0000 0.1409; neighbours 6 O at 1.94–2.06 Å
Fe ×3 at 0.0000 0.0000 0.6517; neighbours 6 O at 1.91–2.12 Å
Te ×3 at 0.0000 0.0000 0.8466; neighbours 6 O at 2.07–2.16 Å
P ×9 at 0.6479 0.6715 0.4208; neighbours 4 O at 1.51–1.55 Å
P ×9 at 0.6720 0.0373 0.5786; neighbours 4 O at 1.50–1.60 Å
O ×9 at 0.8259 0.7970 0.7008; neighbours 1 P at 1.51 Å, 1 Fe at 1.91 Å
O ×9 at 0.6559 0.5023 0.4036; neighbours 1 P at 1.53 Å, 2 Fe at 2.06 Å
O ×9 at 0.5785 0.6664 0.4915; neighbours 1 P at 1.52 Å, 1 Te at 2.16 Å
O ×9 at 0.8410 0.8321 0.4248; neighbours 1 P at 1.55 Å, 2 Fe at 2.05 Å
O ×9 at 0.6730 0.1333 0.5154; neighbours 1 P at 1.50 Å, 1 Fe at 1.94 Å
O ×9 at 0.4994 0.8433 0.5862; neighbours 1 P at 1.60 Å, 1 Te at 2.07 Å, 1 Fe at 2.17 Å
O ×9 at 0.8337 0.0060 0.5742; neighbours 1 P at 1.55 Å, 2 Fe at 2.08–2.12 Å
O ×9 at 0.7971 0.9961 0.3080; neighbours 1 P at 1.50 Å, 1 Fe at 1.92 Å
Volume 427.0 Å³ per formula unit, formation energy -7290 kJ/mol

* * *

Relaxed crystal structures (±0.03 eV per atom)

### Fe7P12TeO48
Space group P1 (No. 1), 68 atoms in the conventional cell
Cell: a = 8.358 Å, b = 8.550 Å, c = 11.725 Å, α = 88.76 °, β = 89.52 °, γ = 89.04 °
Fe: neighbours 6 O at 1.82–2.15 Å
Te: neighbours 6 O at 1.89–1.92 Å
P: neighbours 4 O at 1.48–1.62 Å
O: neighbours 1 P at 1.48–1.62 Å, 0 to 1 Fe at 1.82–2.15 Å, 0 to 1 Te at 1.89–1.92 Å
Volume 837.6 Å³ per formula unit, formation energy -124.50 eV per formula unit

### FeTi4P6O24
Space group R-3 (No. 148), 105 atoms in the conventional cell
Cell: a = 8.540 Å, c = 20.515 Å
Ti ×6 at 0.6667 0.3333 0.1874; neighbours 6 O at 1.85–2.04 Å
Ti ×6 at 0.6667 0.3333 0.9651; neighbours 6 O at 1.89–1.95 Å
Fe ×3 at 0.3333 0.6667 0.6667; neighbours 6 O at 2.16 Å
P ×18 at 0.6247 0.9515 0.9202; neighbours 4 O at 1.50–1.54 Å
O ×18 at 0.6428 0.1371 0.9146; neighbours 1 P at 1.52 Å, 1 Ti at 1.89 Å
O ×18 at 0.8156 0.9740 0.9229; neighbours 1 P at 1.54 Å, 1 Ti at 2.04 Å, 1 Fe at 2.16 Å
O ×18 at 0.4750 0.1525 0.1417; neighbours 1 P at 1.54 Å, 1 Ti at 1.85 Å
O ×18 at 0.8576 0.5139 0.6465; neighbours 1 P at 1.50 Å, 1 Ti at 1.95 Å
Volume 431.9 Å³ per formula unit, formation energy -96.20 eV per formula unit
Same arrangement of atoms: MnTi4P6O24

### FeTi5P6O24
Space group R3 (No. 146), 108 atoms in the conventional cell
Cell: a = 8.673 Å, c = 19.804 Å
Ti ×3 at 0.6667 0.3333 0.3321; neighbours 6 O at 2.07 Å, 1 Ti at 2.71 Å
Ti ×3 at 0.6667 0.3333 0.8306; neighbours 6 O at 2.07–2.12 Å, 1 Ti at 2.77 Å
Ti ×3 at 0.6667 0.3333 0.1951; neighbours 6 O at 1.97–2.05 Å, 1 Ti at 2.71 Å
Ti ×3 at 0.6667 0.3333 0.9797; neighbours 6 O at 1.84–2.04 Å
Ti ×3 at 0.6667 0.3333 0.6909; neighbours 6 O at 1.95–2.07 Å, 1 Ti at 2.77 Å
Fe ×3 at 0.6667 0.3333 0.4789; neighbours 6 O at 1.99–2.21 Å
P ×9 at 0.7039 0.9972 0.7514; neighbours 4 O at 1.50–1.56 Å
P ×9 at 0.3394 0.9672 0.9153; neighbours 4 O at 1.49–1.58 Å
O ×9 at 0.6458 0.1377 0.0242; neighbours 1 P at 1.54 Å, 1 Ti at 1.84 Å
O ×9 at 0.1747 0.9912 0.9293; neighbours 1 P at 1.57 Å, 2 Ti at 2.05–2.08 Å
O ×9 at 0.3334 0.8792 0.8502; neighbours 1 P at 1.49 Å, 1 Fe at 1.99 Å
O ×9 at 0.5009 0.1626 0.9079; neighbours 1 P at 1.58 Å, 2 Ti at 2.04–2.12 Å
O ×9 at 0.7937 0.9867 0.8145; neighbours 1 P at 1.50 Å, 1 Ti at 1.97 Å
O ×9 at 0.5229 0.8368 0.7338; neighbours 1 P at 1.53 Å, 1 Ti at 2.07 Å, 1 Fe at 2.21 Å
O ×9 at 0.6794 0.1620 0.7607; neighbours 1 P at 1.56 Å, 2 Ti at 2.07 Å
O ×9 at 0.4601 0.1474 0.6436; neighbours 1 P at 1.51 Å, 1 Ti at 1.95 Å
Volume 430.0 Å³ per formula unit, formation energy -98.00 eV per formula unit
Same arrangement of atoms: MnTi5P6O24, NiTi5P6O24